Lowest-energy products of mixtures of solids, 0 K (computed)

AlCl3 + LuCl3: no products of lower energy found
3 SnCl4 + 4 Lu → 3 Sn + 4 LuCl3   -22.50 ± 0.4 eV
La2S3 + Rh2S3: no products of lower energy found

---

Polymorphs of AlCl3 (±3 kJ/mol)

A) Cm, 103.6 Å³ per formula unit, relative energy 30.4 kJ/mol; a = 12.272 Å, b = 3.559 Å, c = 5.239 Å, β = 115.1 °
   Al (1.000, 0.500, 0.215): 4 Cl at 2.07–2.26 Å
   Cl (0.000, 0.000, 0.949): 2 Al at 2.26 Å
   Cl (0.340, 0.000, 0.259): 1 Al at 2.07 Å
   Cl (0.159, 0.500, 0.577): 1 Al at 2.07 Å
B) C2/m, 87.5 Å³ per formula unit, relative energy 0.0 kJ/mol; a = 5.900 Å, b = 10.212 Å, c = 6.113 Å, β = 108.2 °
   Al (0.500, 0.667, 0.000): 6 Cl at 2.31 Å
   Cl (0.785, 0.000, 0.772): 2 Al at 2.31 Å
   Cl (0.752, 0.179, 0.226): 2 Al at 2.31 Å

---

Bond lengths by coordination number

| bond | neighbours | average length, median (Å) | average length, middle 80% (Å) | crystals | example |
| --- | --- | --- | --- | --- | --- |
| Al–Cl | 4 | 2.14 | 2.13–2.14 | 84 | AlSeCl7 |
| Ga–Cl | 4 | 2.18 | 2.17–2.22 | 46 | Ga2SbTe4Cl7 |
| In–Cl | 4 | 2.37 | 2.36–3.29 | 6 | InSnCl3 |
| Tl–Cl | 4 | 2.43 | 2.43–3.41 | 5 | KTlCl4 |

---

bond,neighbours,"average length, median (Å)","average length, middle 80% (Å)",crystals,example
Al(III)–Cl,4,2.14,2.13–2.14,13,CaAl2Cl8
Al(III)–Cl,6,2.31,2.30–2.33,18,Cs3AlCl6

---

Al2QCl8, Q = Ti, V, Co and Ni, space group C2/c (No. 15) (±0.03 eV per atom)

| compound | a (Å) | b (Å) | c (Å) | β (°) | volume per formula unit (Å³) | formation energy (eV per formula unit) |
| --- | --- | --- | --- | --- | --- | --- |
| Al2TiCl8 | 16.946 | 7.561 | 11.725 | 131.2 | 282.5 | −19.88 |
| Al2VCl8 | 16.801 | 7.591 | 11.579 | 131.3 | 277.3 | −19.44 |
| Al2CoCl8 | 16.716 | 7.597 | 11.494 | 131.2 | 274.5 | −17.85 |
| Al2NiCl8 | 16.623 | 7.599 | 11.408 | 131.3 | 270.8 | −17.76 |

---

Crystal structure (±0.7 kcal/mol per atom)

### AlC3NCl3
Space group P1 (No. 1), 16 atoms in the conventional cell
Cell: a = 6.661 Å, b = 6.849 Å, c = 8.488 Å, α = 99.29 °, β = 104.21 °, γ = 90.03 °
Al ×1 at 0.3836 0.1157 0.7657
Al ×1 at 0.5409 0.9528 0.1781
C ×1 at 0.9145 0.6210 0.7112
C ×1 at 0.1029 0.3683 0.3514
C ×1 at 0.9560 0.5581 0.5814
C ×1 at 0.2270 0.2400 0.2860
C ×1 at 0.0275 0.4641 0.4551
C ×1 at 0.8409 0.7288 0.9835
N ×1 at 0.8732 0.6820 0.8521
N ×1 at 0.3380 0.1282 0.2389
Cl ×1 at 0.4926 0.3530 0.6773
Cl ×1 at 0.3772 0.6868 0.0666
Cl ×1 at 0.4051 0.8406 0.6226
Cl ×1 at 0.6305 0.1364 0.0107
Cl ×1 at 0.7891 0.9714 0.3850
Cl ×1 at 0.1009 0.1527 0.8345
Volume 185.0 Å³ per formula unit, formation energy -71 kcal/mol